## Crystal structure (computed, from a machine-learned potential, ±0.7 kcal/mol per atom)

### Li9Co5Mn2O16
Space group P1 (No. 1), 32 atoms in the conventional cell
Cell: a = 4.864 Å, b = 6.336 Å, c = 8.483 Å, α = 97.52 °, β = 95.42 °, γ = 97.21 °
Li ×1 at 0.2441 0.6817 0.8047; neighbours 6 O at 2.03–2.15 Å
Li ×1 at 0.2359 0.9295 0.5509; neighbours 6 O at 1.99–2.20 Å
Li ×1 at 0.7503 0.5577 0.9393; neighbours 6 O at 2.04–2.11 Å
Li ×1 at 0.7431 0.8065 0.6765; neighbours 6 O at 1.92–2.16 Å
Li ×1 at 0.2416 0.4459 0.0750; neighbours 6 O at 1.97–2.22 Å
Li ×1 at 0.2521 0.1943 0.3202; neighbours 6 O at 1.96–2.16 Å
Li ×1 at 0.7613 0.0533 0.4376; neighbours 6 O at 2.00–2.17 Å
Li ×1 at 0.7660 0.3307 0.1986; neighbours 6 O at 1.97–2.24 Å
Li ×1 at 0.0006 0.7444 0.2580; neighbours 6 O at 1.95–2.11 Å
Mn ×1 at 1.0000 0.9989 0.0007; neighbours 6 O at 1.87–1.93 Å
Mn ×1 at 0.5003 0.8702 0.1309; neighbours 6 O at 1.83–1.99 Å
Co ×1 at 0.0000 0.2501 0.7486; neighbours 6 O at 1.90–1.93 Å
Co ×1 at 0.0002 0.5015 0.4986; neighbours 6 O at 1.90–1.94 Å
Co ×1 at 0.4998 0.1257 0.8740; neighbours 6 O at 1.89–1.94 Å
Co ×1 at 0.5003 0.3742 0.6242; neighbours 6 O at 1.91 Å
Co ×1 at 0.5008 0.6263 0.3747; neighbours 6 O at 1.91–1.94 Å
O ×1 at 0.1318 0.9879 0.7931; neighbours 2 Co at 1.91 Å, 1 Mn at 1.93 Å, 3 Li at 2.09–2.16 Å
O ×1 at 0.1309 0.2360 0.5445; neighbours 3 Co at 1.90–1.94 Å, 3 Li at 2.04–2.08 Å
O ×1 at 0.6354 0.8607 0.9164; neighbours 2 Mn at 1.90–1.99 Å, 1 Co at 1.94 Å, 3 Li at 2.09–2.15 Å
O ×1 at 0.6306 0.1139 0.6706; neighbours 3 Co at 1.89–1.91 Å, 3 Li at 2.09–2.20 Å
O ×1 at 0.1375 0.7426 0.0296; neighbours 2 Mn at 1.87–1.92 Å, 4 Li at 2.03–2.11 Å
O ×1 at 0.1375 0.4755 0.2959; neighbours 2 Co at 1.90–1.92 Å, 4 Li at 1.96–1.98 Å
O ×1 at 0.6316 0.3656 0.4191; neighbours 3 Co at 1.91 Å, 3 Li at 2.03–2.17 Å
O ×1 at 0.6080 0.6097 0.1599; neighbours 1 Mn at 1.83 Å, 1 Co at 1.94 Å, 4 Li at 1.97–2.07 Å
O ×1 at 0.3693 0.3835 0.8309; neighbours 3 Co at 1.89–1.92 Å, 3 Li at 2.09–2.22 Å
O ×1 at 0.3699 0.6358 0.5817; neighbours 3 Co at 1.91 Å, 3 Li at 2.03–2.09 Å
O ×1 at 0.8695 0.2629 0.9568; neighbours 2 Co at 1.92 Å, 1 Mn at 1.93 Å, 3 Li at 2.04–2.16 Å
O ×1 at 0.8687 0.5094 0.7082; neighbours 3 Co at 1.90–1.94 Å, 3 Li at 2.04–2.09 Å
O ×1 at 0.3636 0.1377 0.0821; neighbours 2 Mn at 1.90–1.97 Å, 1 Co at 1.94 Å, 3 Li at 2.12–2.24 Å
O ×1 at 0.3933 0.8991 0.3323; neighbours 1 Mn at 1.83 Å, 1 Co at 1.93 Å, 4 Li at 2.00–2.08 Å
O ×1 at 0.8649 0.7629 0.4674; neighbours 2 Co at 1.90–1.92 Å, 4 Li at 1.92–2.01 Å
O ×1 at 0.8608 0.0259 0.1992; neighbours 2 Mn at 1.87–1.90 Å, 4 Li at 2.04–2.16 Å
Volume 255.5 Å³ per formula unit, formation energy -1411 kcal/mol